# Crystal structures (computed, ±1.2 kcal/mol per atom)

SrPr2Mn3O9
Space group C2/c (No. 15), 60 atoms in the conventional cell
Cell: a = 9.409 Å, b = 5.480 Å, c = 13.154 Å, β = 90.20 °
Sr ×4 at 0.5000 0.0068 0.2500; neighbours 12 O at 2.46–3.02 Å
Pr ×8 at 0.8337 0.0020 0.9161; neighbours 12 O at 2.37–3.11 Å
Mn ×8 at 0.8333 0.9968 0.6673; neighbours 6 O at 1.93–1.96 Å
Mn ×4 at 0.5000 0.0000 0.0000; neighbours 6 O at 1.94 Å
O ×8 at 0.6152 0.7635 0.4272; neighbours 2 Mn at 1.94 Å, 3 Pr at 2.43–3.02 Å, 1 Sr at 2.89 Å
O ×8 at 0.4443 0.2738 0.0859; neighbours 2 Mn at 1.95 Å, 3 Pr at 2.42–3.02 Å, 1 Sr at 2.66 Å
O ×8 at 0.2722 0.7498 0.7591; neighbours 2 Mn at 1.93 Å, 2 Sr at 2.53–2.92 Å, 2 Pr at 2.54–2.86 Å
O ×8 at 0.3308 0.9307 0.4198; neighbours 2 Mn at 1.94–1.96 Å, 3 Pr at 2.37–3.11 Å, 1 Sr at 2.78 Å
O ×4 at 0.5000 0.4429 0.7500; neighbours 2 Mn at 1.93 Å, 2 Sr at 2.46–3.02 Å, 2 Pr at 2.71 Å
Volume 169.6 Å³ per formula unit, formation energy -989 kcal/mol

Ce2HfCo16
Space group P-3m1 (No. 164), 38 atoms in the conventional cell
Cell: a = 8.388 Å, c = 8.210 Å
Ce ×2 at 0.6667 0.3333 0.2308; neighbours 19 Co at 2.66–3.28 Å, 1 Hf at 3.13 Å, 3 Ce at 4.85 Å
Ce ×2 at 0.0000 0.0000 0.7500; neighbours 18 Co at 2.93–3.27 Å, 5 Ce at 4.10–4.85 Å
Hf ×2 at 0.3333 0.6667 0.3884; neighbours 13 Co at 2.43–2.74 Å, 1 Ce at 3.13 Å
Co ×12 at 0.9606 0.3281 0.7517; neighbours 10 Co at 2.42–3.41 Å, 1 Hf at 2.74 Å, 2 Ce at 2.93–3.00 Å
Co ×6 at 0.3319 0.1660 0.0136; neighbours 9 Co at 2.42–2.58 Å, 3 Ce at 3.02–3.24 Å
Co ×6 at 0.6739 0.8369 0.5250; neighbours 8 Co at 2.40–2.59 Å, 1 Hf at 2.72 Å, 3 Ce at 3.00–3.27 Å
Co ×3 at 0.0000 0.5000 0.0000; neighbours 10 Co at 2.42–2.54 Å, 2 Ce at 3.07 Å
Co ×3 at 0.0000 0.5000 0.5000; neighbours 8 Co at 2.45 Å, 2 Hf at 2.59 Å, 2 Ce at 3.28 Å
Co ×2 at 0.6667 0.3333 0.9072; neighbours 1 Hf at 2.43 Å, 12 Co at 2.54–2.80 Å, 1 Ce at 2.66 Å
Volume 250.1 Å³ per formula unit, formation energy -54 kcal/mol

Ba8Ca4Cu8Hg4O25
Space group C2/m (No. 12), 98 atoms in the conventional cell
Cell: a = 15.278 Å, b = 7.641 Å, c = 13.153 Å, β = 106.87 °
Ba ×4 at 0.5551 0.0000 0.2202; neighbours 8 O at 2.74–2.80 Å
Ba ×4 at 0.5522 0.5000 0.2089; neighbours 9 O at 2.63–2.87 Å
Ba ×4 at 0.8045 0.5000 0.2177; neighbours 8 O at 2.76–2.81 Å
Ba ×4 at 0.8045 0.0000 0.2183; neighbours 8 O at 2.76–2.81 Å
Ca ×4 at 0.6251 0.0000 0.5006; neighbours 8 O at 2.44–2.47 Å
Ca ×4 at 0.6245 0.5000 0.4981; neighbours 8 O at 2.45–2.48 Å
Cu ×8 at 0.9687 0.2493 0.3742; neighbours 4 O at 1.91 Å
Cu ×8 at 0.7184 0.2504 0.3742; neighbours 4 O at 1.91 Å
Hg ×8 at 0.6190 0.7397 1.0000; neighbours 3 O at 2.01–2.58 Å
O ×8 at 0.5944 0.7519 0.3777; neighbours 2 Cu at 1.91 Å, 2 Ca at 2.45 Å, 2 Ba at 2.74–2.87 Å
O ×8 at 0.8442 0.2499 0.3767; neighbours 2 Cu at 1.91 Å, 2 Ca at 2.46–2.48 Å, 2 Ba at 2.76 Å
O ×4 at 0.9689 0.5000 0.3769; neighbours 2 Cu at 1.92 Å, 2 Ca at 2.45–2.47 Å, 2 Ba at 2.75 Å
O ×4 at 0.9687 0.0000 0.3775; neighbours 2 Cu at 1.91 Å, 2 Ca at 2.45–2.46 Å, 2 Ba at 2.76–2.86 Å
O ×4 at 0.7200 0.5000 0.3773; neighbours 2 Cu at 1.91 Å, 2 Ca at 2.44 Å, 2 Ba at 2.77–2.86 Å
O ×4 at 0.7196 0.0000 0.3770; neighbours 2 Cu at 1.91 Å, 2 Ca at 2.47 Å, 2 Ba at 2.75 Å
O ×8 at 0.9131 0.2549 0.1589; neighbours 1 Hg at 2.01 Å, 4 Ba at 2.76–2.82 Å
O ×8 at 0.6664 0.2452 0.1589; neighbours 1 Hg at 2.01 Å, 4 Ba at 2.76–2.82 Å
O ×2 at 0.0000 0.0000 0.0000; neighbours 4 Hg at 2.58 Å, 2 Ba at 2.63 Å
Volume 734.7 Å³ per formula unit, formation energy -2159 kcal/mol

KAgNb4P2S20
Space group P1 (No. 1), 28 atoms in the conventional cell
Cell: a = 6.994 Å, b = 7.101 Å, c = 12.865 Å, α = 89.57 °, β = 76.72 °, γ = 89.61 °
K ×1 at 0.5771 0.4987 0.4191; neighbours 9 S at 3.25–3.84 Å
Nb ×1 at 0.0017 0.0700 0.8947; neighbours 8 S at 2.48–2.61 Å, 1 Nb at 2.86 Å
Nb ×1 at 0.9961 0.9363 0.1054; neighbours 8 S at 2.48–2.62 Å, 1 Nb at 2.86 Å
Nb ×1 at 0.0023 0.0641 0.6062; neighbours 8 S at 2.48–2.60 Å, 1 Nb at 2.87 Å
Nb ×1 at 0.9981 0.9308 0.3968; neighbours 8 S at 2.49–2.62 Å, 1 Nb at 2.87 Å
Ag ×1 at 0.5109 0.5008 0.9961; neighbours 5 S at 2.48–3.13 Å
P ×1 at 0.7848 0.3928 0.7739; neighbours 4 S at 1.99–2.08 Å
P ×1 at 0.2105 0.6093 0.2220; neighbours 4 S at 2.00–2.07 Å
S ×1 at 0.2573 0.1126 0.7179; neighbours 1 S at 2.05 Å, 2 Nb at 2.56 Å
S ×1 at 0.7407 0.8921 0.2826; neighbours 1 S at 2.05 Å, 2 Nb at 2.57–2.59 Å, 1 K at 3.35 Å
S ×1 at 0.7357 0.1037 0.7830; neighbours 1 P at 2.08 Å, 2 Nb at 2.60 Å
S ×1 at 0.2629 0.8966 0.2173; neighbours 1 P at 2.07 Å, 2 Nb at 2.62 Å
S ×1 at 0.7122 0.0881 0.0499; neighbours 1 S at 2.04 Å, 2 Nb at 2.50 Å
S ×1 at 0.2854 0.9181 0.9512; neighbours 1 S at 2.04 Å, 2 Nb at 2.49 Å
S ×1 at 0.1292 0.8515 0.7366; neighbours 1 S at 2.05 Å, 2 Nb at 2.55 Å
S ×1 at 0.8724 0.1509 0.2680; neighbours 1 S at 2.05 Å, 2 Nb at 2.56 Å, 1 K at 3.51 Å
S ×1 at 0.7778 0.8239 0.9915; neighbours 1 S at 2.04 Å, 2 Nb at 2.48 Å, 1 Ag at 2.96 Å
S ×1 at 0.2199 0.1829 0.0090; neighbours 1 S at 2.04 Å, 2 Nb at 2.48 Å, 1 Ag at 3.03 Å
S ×1 at 0.5403 0.5475 0.8020; neighbours 1 P at 1.99 Å, 1 Ag at 2.48 Å
S ×1 at 0.4551 0.4524 0.1916; neighbours 1 P at 2.00 Å, 1 Ag at 2.48 Å, 1 K at 3.25 Å
S ×1 at 0.9512 0.4288 0.8837; neighbours 1 P at 2.05 Å, 1 Nb at 2.58 Å, 1 Ag at 3.13 Å
S ×1 at 0.0399 0.5757 0.1152; neighbours 1 P at 2.03 Å, 1 Nb at 2.58 Å
S ×1 at 0.7727 0.8181 0.5669; neighbours 1 S at 2.04 Å, 2 Nb at 2.51 Å, 1 K at 3.46 Å
S ×1 at 0.2302 0.1706 0.4360; neighbours 1 S at 2.04 Å, 2 Nb at 2.49–2.51 Å, 1 K at 3.35 Å
S ×1 at 0.7170 0.0848 0.5222; neighbours 1 S at 2.04 Å, 2 Nb at 2.48 Å, 1 K at 3.44 Å
S ×1 at 0.2817 0.9041 0.4827; neighbours 1 S at 2.04 Å, 2 Nb at 2.49 Å, 1 K at 3.52 Å
S ×1 at 0.9500 0.4245 0.6214; neighbours 1 P at 2.05 Å, 1 Nb at 2.59 Å
S ×1 at 0.0555 0.5702 0.3766; neighbours 1 P at 2.05 Å, 1 Nb at 2.60 Å, 2 K at 3.31–3.84 Å
Volume 621.9 Å³ per formula unit, formation energy -483 kcal/mol

Mg17La2
Space group P6_3/mmc (No. 194), 38 atoms in the conventional cell
Cell: a = 10.312 Å, c = 10.124 Å
La ×2 at 0.6667 0.3333 0.2500; neighbours 20 Mg at 3.55–3.91 Å
La ×2 at 0.0000 0.0000 0.7500; neighbours 18 Mg at 3.58–4.00 Å, 2 La at 5.06 Å
Mg ×12 at 0.1626 0.8374 0.5217; neighbours 9 Mg at 2.94–3.29 Å, 3 La at 3.71–4.00 Å
Mg ×4 at 0.3333 0.6667 0.1007; neighbours 13 Mg at 3.02–3.45 Å, 1 La at 3.55 Å
Mg ×6 at 0.5000 0.0000 0.0000; neighbours 10 Mg at 3.00–3.15 Å, 2 La at 3.91 Å
Mg ×12 at 0.3284 0.9646 0.2500; neighbours 10 Mg at 3.00–3.45 Å, 2 La at 3.58–3.66 Å
Volume 466.2 Å³ per formula unit, formation energy -39 kcal/mol

GdTa7O19
Space group P-6c2 (No. 188), 54 atoms in the conventional cell
Cell: a = 6.187 Å, c = 19.881 Å
Gd ×2 at 0.3333 0.6667 0.0000; neighbours 8 O at 2.40–2.59 Å
Ta ×12 at 0.3623 0.3622 0.1559; neighbours 7 O at 1.90–2.40 Å
Ta ×2 at 0.6667 0.3333 0.5000; neighbours 6 O at 1.99 Å
O ×12 at 0.9999 0.7505 0.6535; neighbours 3 Ta at 1.99–2.40 Å
O ×6 at 0.0474 0.6246 0.2500; neighbours 2 Ta at 1.90 Å
O ×4 at 0.3333 0.6667 0.1302; neighbours 3 Ta at 2.04 Å, 1 Gd at 2.59 Å
O ×12 at 0.4285 0.3812 0.0561; neighbours 2 Ta at 1.99–2.02 Å, 1 Gd at 2.40 Å
O ×4 at 0.6667 0.3333 0.3321; neighbours 3 Ta at 1.99 Å
Volume 329.6 Å³ per formula unit, formation energy -1983 kcal/mol

AgTaF6
Space group P4_2/mcm (No. 132), 16 atoms in the conventional cell
Cell: a = 4.999 Å, c = 9.369 Å
Ta ×2 at 0.0000 0.0000 0.0000; neighbours 6 F at 1.90 Å
Ag ×2 at 0.5000 0.5000 0.2500; neighbours 4 F at 2.41 Å
F ×8 at 0.8087 0.1913 0.8579; neighbours 1 Ta at 1.90 Å, 1 Ag at 2.41 Å
F ×4 at 0.7311 0.7311 0.0000; neighbours 1 Ta at 1.90 Å
Volume 117.0 Å³ per formula unit, formation energy -527 kcal/mol

Li6VO5F
Space group P1 (No. 1), 26 atoms in the conventional cell
Cell: a = 5.468 Å, b = 5.502 Å, c = 10.079 Å, α = 88.75 °, β = 88.28 °, γ = 60.78 °
Li ×1 at 0.0166 0.3534 0.7511; neighbours 3 O at 1.83–2.14 Å, 1 F at 1.89 Å
Li ×1 at 0.3052 0.3212 0.5186; neighbours 4 O at 1.96–2.19 Å
Li ×1 at 0.3516 0.3373 0.9041; neighbours 4 O at 1.96–2.09 Å
Li ×1 at 0.2930 0.7036 0.7490; neighbours 3 O at 1.91–1.94 Å, 1 F at 1.93 Å
Li ×1 at 0.6480 0.9748 0.7443; neighbours 1 F at 1.82 Å, 3 O at 1.91–2.10 Å
Li ×1 at 0.6403 0.3667 0.6359; neighbours 1 F at 1.76 Å, 3 O at 1.80–1.95 Å
Li ×1 at 0.3753 0.9751 0.2446; neighbours 3 O at 1.83–2.13 Å, 1 F at 1.89 Å
Li ×1 at 0.6307 0.3423 0.2484; neighbours 1 F at 1.82 Å, 3 O at 1.90–2.10 Å
Li ×1 at 0.6828 0.6502 0.4038; neighbours 4 O at 1.96–2.04 Å
Li ×1 at 0.6258 0.6990 0.0190; neighbours 4 O at 1.95–2.24 Å
Li ×1 at 0.0082 0.3634 0.1350; neighbours 1 F at 1.77 Å, 3 O at 1.81–1.95 Å
Li ×1 at 0.0067 0.6968 0.2511; neighbours 3 O at 1.91–1.95 Å, 1 F at 1.93 Å
V ×1 at 0.9893 0.0017 0.9948; neighbours 4 O at 1.70–1.73 Å
V ×1 at 0.0081 0.9868 0.4944; neighbours 4 O at 1.70–1.73 Å
O ×1 at 0.9836 0.0195 0.6649; neighbours 1 V at 1.73 Å, 4 Li at 1.94–2.14 Å
O ×1 at 0.3021 0.9924 0.4383; neighbours 1 V at 1.70 Å, 3 Li at 1.98–2.04 Å
O ×1 at 0.0127 0.6909 0.4446; neighbours 1 V at 1.70 Å, 3 Li at 1.95–2.02 Å
O ×1 at 0.3497 0.3410 0.7094; neighbours 6 Li at 1.80–1.96 Å
O ×1 at 0.2876 0.7168 0.9412; neighbours 1 V at 1.70 Å, 3 Li at 1.94–1.99 Å
O ×1 at 0.7049 0.2824 0.4467; neighbours 1 V at 1.73 Å, 4 Li at 1.95–2.19 Å
O ×1 at 0.6954 0.6462 0.2090; neighbours 6 Li at 1.81–1.96 Å
O ×1 at 0.9922 0.3039 0.9463; neighbours 1 V at 1.73 Å, 4 Li at 1.95–2.24 Å
O ×1 at 0.7002 0.9933 0.9421; neighbours 1 V at 1.70 Å, 3 Li at 1.96–2.03 Å
O ×1 at 0.9990 0.0183 0.1654; neighbours 1 V at 1.73 Å, 4 Li at 1.93–2.13 Å
F ×1 at 0.3146 0.3362 0.2030; neighbours 4 Li at 1.77–1.93 Å
F ×1 at 0.6625 0.6482 0.7036; neighbours 4 Li at 1.76–1.93 Å
Volume 132.3 Å³ per formula unit, formation energy -735 kcal/mol